## Crystal structures (calculated, ±1.5 kcal/mol per atom)

Cs2MnV2Br2O6
Space group Cmm2 (No. 35), 26 atoms in the conventional cell
Cell: a = 5.644 Å, b = 17.996 Å, c = 5.500 Å
Cs ×4 at 0.5000 0.3656 0.9440
Mn ×2 at 0.5000 0.0000 0.4936
V ×4 at 0.5000 0.2002 0.4510
Br ×2 at 0.0000 0.0000 0.4687
Br ×2 at 0.0000 0.5000 0.0119
O ×4 at 0.2500 0.2500 0.5694
O ×4 at 0.5000 0.1124 0.5489
O ×4 at 0.5000 0.2026 0.1561
Volume 279.3 Å³ per formula unit, formation energy -677 kcal/mol

DyMnGa
Space group Amm2 (No. 38), 18 atoms in the conventional cell
Cell: a = 3.981 Å, b = 12.492 Å, c = 7.221 Å
Dy ×4 at 0.5000 0.2036 0.6744
Dy ×2 at 0.5000 0.0000 0.0609
Mn ×4 at 0.0000 0.3341 0.4736
Mn ×2 at 0.0000 0.0000 0.7101
Ga ×2 at 0.5000 0.0000 0.4670
Ga ×4 at 0.0000 0.1296 0.3460
Volume 59.8 Å³ per formula unit, formation energy -20 kcal/mol

ThRu
Space group Cmcm (No. 63), 8 atoms in the conventional cell
Cell: a = 3.847 Å, b = 11.488 Å, c = 4.001 Å
Th ×4 at 0.0000 0.1380 0.2500
Ru ×4 at 0.0000 0.4088 0.2500
Volume 44.2 Å³ per formula unit, formation energy -20 kcal/mol

K2LiYCl6
Space group Fm-3m (No. 225), 40 atoms in the conventional cell
Cell: a = 10.169 Å
K ×8 at 0.7500 0.2500 0.2500
Li ×4 at 0.0000 0.5000 0.0000
Y ×4 at 0.5000 0.0000 0.5000
Cl ×24 at 0.7549 0.5000 0.0000
Volume 262.9 Å³ per formula unit, formation energy -554 kcal/mol
Same arrangement of atoms: Ba2PuTiO6, Rb2LiYCl6, Ba2MnWO6, Na2AgGaBr6

MgCo2O4
Space group Pnma (No. 62), 28 atoms in the conventional cell
Cell: a = 8.545 Å, b = 2.788 Å, c = 9.899 Å
Mg ×4 at 0.2611 0.7500 0.1635
Co ×4 at 0.4493 0.7500 0.3831
Co ×4 at 0.4076 0.7500 0.9032
O ×4 at 0.1940 0.7500 0.8297
O ×4 at 0.1170 0.7500 0.5380
O ×4 at 0.0524 0.7500 0.2848
O ×4 at 0.4078 0.7500 0.5707
Volume 59.0 Å³ per formula unit, formation energy -289 kcal/mol

TlGeO3
Space group Pm-3m (No. 221), 5 atoms in the conventional cell
Cell: a = 3.771 Å
Tl ×1 at 0.0000 0.0000 0.0000
Ge ×1 at 0.5000 0.5000 0.5000
O ×3 at 0.5000 0.5000 0.0000
Volume 53.6 Å³ per formula unit, formation energy -136 kcal/mol
Same arrangement of atoms: PbCrO3, KAlO3, CdSiO3, LaZrO3

SmRhZn
Space group Pnma (No. 62), 12 atoms in the conventional cell
Cell: a = 6.951 Å, b = 4.064 Å, c = 8.102 Å
Sm ×4 at 0.5369 0.7500 0.8153
Zn ×4 at 0.1364 0.7500 0.0625
Rh ×4 at 0.7429 0.2500 0.6228
Volume 57.2 Å³ per formula unit, formation energy -47 kcal/mol

Sr2FeSbO6
Space group C2/m (No. 12), 20 atoms in the conventional cell
Cell: a = 9.646 Å, b = 5.567 Å, c = 5.604 Å, β = 125.54 °
Sr ×4 at 0.7501 0.0000 0.2525
Fe ×2 at 0.5000 0.0000 0.5000
Sb ×2 at 0.5000 0.5000 0.0000
O ×4 at 0.7478 0.5000 0.1975
O ×8 at 0.4737 0.7481 0.7265
Volume 122.4 Å³ per formula unit, formation energy -574 kcal/mol